Crystal structures (calculated, machine-learned potential, ±5 kJ/mol per atom)

### DyPtGe2
Space group Immm (No. 71), 32 atoms in the conventional cell
Cell: a = 4.280 Å, b = 8.645 Å, c = 16.264 Å
Dy ×4 at 0.0000 0.5000 0.7986
Dy ×4 at 0.0000 0.7431 0.0000
Ge ×4 at 0.5000 0.0000 0.9263
Ge ×4 at 0.0000 0.0000 0.5740
Ge ×8 at 0.0000 0.8499 0.7992
Pt ×8 at 0.5000 0.7512 0.8520
Volume 75.2 Å³ per formula unit, formation energy -363 kJ/mol

### Dy2PtGe6
Space group Cm (No. 8), 18 atoms in the conventional cell
Cell: a = 21.601 Å, b = 3.986 Å, c = 4.114 Å, β = 90.53 °
Dy ×2 at 0.7213 0.5000 0.4858
Dy ×2 at 0.8849 0.0000 0.4917
Ge ×2 at 0.5063 0.0000 0.4929
Ge ×2 at 0.6202 0.0000 0.5418
Ge ×2 at 0.5083 0.5000 0.0597
Ge ×2 at 0.6212 0.5000 0.9754
Ge ×2 at 0.8305 0.5000 0.9934
Ge ×2 at 0.7593 0.0000 0.9867
Pt ×2 at 0.9417 0.5000 0.9726
Volume 177.1 Å³ per formula unit, formation energy -514 kJ/mol

### Dy3Pt4Ge6
Space group Pnma (No. 62), 52 atoms in the conventional cell
Cell: a = 25.707 Å, b = 4.299 Å, c = 8.705 Å
Dy ×4 at 0.2802 0.7500 0.3748
Dy ×4 at 0.4067 0.7500 0.1345
Dy ×4 at 0.4072 0.7500 0.6149
Ge ×4 at 0.5010 0.2500 0.1220
Ge ×4 at 0.1385 0.7500 0.8746
Ge ×4 at 0.6424 0.7500 0.1252
Ge ×4 at 0.7160 0.2500 0.2729
Ge ×4 at 0.0035 0.7500 0.1279
Ge ×4 at 0.7163 0.2500 0.9772
Pt ×4 at 0.9507 0.2500 0.6208
Pt ×4 at 0.3126 0.2500 0.6230
Pt ×4 at 0.3124 0.2500 0.1265
Pt ×4 at 0.5442 0.7500 0.6290
Volume 240.5 Å³ per formula unit, formation energy -1178 kJ/mol

### DyPt2Ge2
Space group P4/nmm (No. 129), 10 atoms in the conventional cell, origin choice 2
Cell: a = 4.196 Å, c = 10.179 Å
Dy ×2 at 0.7500 0.7500 0.2483
Ge ×2 at 0.7500 0.7500 0.8649
Ge ×2 at 0.2500 0.7500 0.5000
Pt ×2 at 0.7500 0.7500 0.6294
Pt ×2 at 0.2500 0.7500 0.0000
Volume 89.6 Å³ per formula unit, formation energy -443 kJ/mol
Same arrangement of atoms: PuPt2Si2, CaPt2Ge2, PuIr2Si2, UAu2Al2

### DyRhGe
Space group Pnma (No. 62), 12 atoms in the conventional cell
Cell: a = 6.890 Å, b = 4.271 Å, c = 7.454 Å
Dy ×4 at 0.0012 0.7500 0.6936
Ge ×4 at 0.2905 0.7500 0.3943
Rh ×4 at 0.1548 0.7500 0.0676
Volume 54.8 Å³ per formula unit, formation energy -302 kJ/mol

### Dy2Rh3Ge5
Space group C2/c (No. 15), 40 atoms in the conventional cell
Cell: a = 11.277 Å, b = 12.016 Å, c = 5.809 Å, β = 118.54 °
Dy ×8 at 0.7697 0.3626 0.7654
Ge ×4 at 0.0000 0.4887 0.7500
Ge ×4 at 0.0000 0.7916 0.7500
Ge ×8 at 0.3309 0.5960 0.8301
Ge ×4 at 0.0000 0.2223 0.7500
Rh ×8 at 0.0978 0.6423 0.6234
Rh ×4 at 0.0000 0.9983 0.7500
Volume 172.9 Å³ per formula unit, formation energy -827 kJ/mol

### Dy3Rh2Ge2
Space group Pbcm (No. 57), 28 atoms in the conventional cell
Cell: a = 5.521 Å, b = 7.721 Å, c = 13.146 Å
Dy ×4 at 0.1302 0.2603 0.2500
Dy ×8 at 0.6449 0.3973 0.1006
Ge ×4 at 0.6304 0.1114 0.2500
Ge ×4 at 0.1592 0.2500 0.0000
Rh ×8 at 0.8715 0.0411 0.0916
Volume 140.1 Å³ per formula unit, formation energy -674 kJ/mol

### Dy2RuGe2
Space group C2/m (No. 12), 20 atoms in the conventional cell
Cell: a = 10.660 Å, b = 4.244 Å, c = 10.104 Å, β = 118.25 °
Dy ×4 at 0.9995 0.0000 0.3264
Dy ×4 at 0.6848 0.5000 0.1101
Ge ×4 at 0.8548 0.5000 0.4346
Ge ×4 at 0.9881 0.5000 0.1239
Ru ×4 at 0.2723 0.0000 0.6285
Volume 100.7 Å³ per formula unit, formation energy -424 kJ/mol